Crystal structure (computed, machine-learned potential, ±5 kJ/mol per atom)

### Mg5Si6
Space group Pm (No. 6), 22 atoms in the conventional cell
Cell: a = 7.070 Å, b = 3.737 Å, c = 15.676 Å, β = 98.09 °
Mg ×1 at 0.0179 0.0000 0.9938; neighbours 3 Si at 2.77–2.92 Å, 8 Mg at 3.07–3.24 Å
Mg ×1 at 0.6014 0.5000 0.4285; neighbours 5 Si at 2.58–2.98 Å, 3 Mg at 2.96–3.15 Å
Mg ×1 at 0.9522 0.0000 0.3215; neighbours 6 Si at 2.72–2.92 Å, 4 Mg at 3.34–3.39 Å
Mg ×1 at 0.1132 0.0000 0.6710; neighbours 7 Si at 2.80–3.08 Å, 3 Mg at 3.29–3.43 Å
Mg ×1 at 0.1556 0.5000 0.8452; neighbours 7 Si at 2.79–3.04 Å, 4 Mg at 3.24–3.29 Å
Mg ×1 at 0.9112 0.5000 0.1434; neighbours 5 Si at 2.81–2.86 Å, 5 Mg at 3.17–3.41 Å
Mg ×1 at 0.2113 0.5000 0.4761; neighbours 3 Si at 2.83–2.89 Å, 5 Mg at 2.96–3.39 Å
Mg ×1 at 0.5304 0.0000 0.5830; neighbours 6 Si at 2.92–3.10 Å, 5 Mg at 3.15–3.43 Å
Mg ×1 at 0.6824 0.5000 0.9227; neighbours 8 Si at 2.74–2.91 Å, 2 Mg at 3.10 Å
Mg ×1 at 0.3433 0.5000 0.0700; neighbours 8 Si at 2.74–2.98 Å, 3 Mg at 3.07–3.41 Å
Si ×1 at 0.6608 0.0000 0.0485; neighbours 2 Si at 2.36–2.38 Å, 7 Mg at 2.74–2.98 Å
Si ×1 at 0.3795 0.0000 0.9453; neighbours 2 Si at 2.37 Å, 7 Mg at 2.74–2.90 Å
Si ×1 at 0.8569 0.5000 0.5783; neighbours 3 Si at 2.35–2.38 Å, 5 Mg at 2.75–2.98 Å
Si ×1 at 0.9186 0.0000 0.4923; neighbours 2 Si at 2.38 Å, 6 Mg at 2.72–2.98 Å
Si ×1 at 0.2036 0.0000 0.1928; neighbours 3 Si at 2.46–2.50 Å, 5 Mg at 2.81–2.95 Å
Si ×1 at 0.8510 0.0000 0.8123; neighbours 2 Si at 2.42 Å, 6 Mg at 2.84–3.08 Å
Si ×1 at 0.4075 0.5000 0.7076; neighbours 3 Si at 2.42–2.50 Å, 5 Mg at 2.80–2.98 Å
Si ×1 at 0.6542 0.5000 0.2690; neighbours 2 Si at 2.34 Å, 4 Mg at 2.58–2.86 Å
Si ×1 at 0.5544 0.0000 0.1845; neighbours 4 Si at 2.34–2.50 Å, 2 Mg at 2.86 Å
Si ×1 at 0.4706 0.0000 0.8056; neighbours 3 Si at 2.37–2.42 Å, 5 Mg at 2.89–3.06 Å
Si ×1 at 0.7632 0.5000 0.7163; neighbours 4 Si at 2.35–2.50 Å, 2 Mg at 3.10 Å
Si ×1 at 0.2570 0.5000 0.2955; neighbours 2 Si at 2.46 Å, 4 Mg at 2.89–2.97 Å
Volume 205.0 Å³ per formula unit, formation energy 110 kJ/mol